Relaxed crystal structure (computed, machine-learned potential, ±0.05 eV per atom)

### MnH12C4N18O4
Space group Pbca (No. 61), 156 atoms in the conventional cell
Cell: a = 6.793 Å, b = 15.061 Å, c = 14.733 Å
Mn ×4 at 0.5000 0.5000 0.5000; neighbours 2 O at 2.17 Å, 4 N at 2.19–2.31 Å
H ×8 at 0.6571 0.2509 0.6776; neighbours 1 N at 1.04 Å
H ×8 at 0.5630 0.3370 0.8258; neighbours 1 N at 1.05 Å
H ×8 at 0.7373 0.1269 0.7667; neighbours 1 O at 0.97 Å
H ×8 at 0.8960 0.1563 0.6961; neighbours 1 O at 0.97 Å
H ×8 at 0.6260 0.0114 0.5825; neighbours 1 O at 0.97 Å
H ×8 at 0.6628 0.1006 0.5302; neighbours 1 O at 0.98 Å
C ×8 at 0.5983 0.2937 0.5469; neighbours 3 N at 1.33–1.37 Å
C ×8 at 0.5373 0.3759 0.6833; neighbours 3 N at 1.33 Å
N ×8 at 0.9690 0.4515 0.8519; neighbours 1 C at 1.33 Å, 1 N at 1.36 Å, 1 Mn at 2.31 Å
N ×8 at 0.5828 0.0027 0.7798; neighbours 2 N at 1.28–1.36 Å
N ×8 at 0.5700 0.1818 0.9059; neighbours 2 N at 1.30–1.34 Å
N ×8 at 0.5281 0.3822 0.7740; neighbours 1 H at 1.05 Å, 1 C at 1.34 Å, 1 N at 1.35 Å
N ×8 at 0.5727 0.1411 0.9869; neighbours 1 C at 1.33 Å, 1 N at 1.34 Å, 1 Mn at 2.19 Å
N ×8 at 0.5962 0.2663 0.9179; neighbours 2 N at 1.30–1.34 Å
N ×8 at 0.9521 0.4621 0.7050; neighbours 2 N at 1.28–1.35 Å
N ×8 at 0.6143 0.2151 0.5067; neighbours 1 C at 1.33 Å, 1 N at 1.34 Å
N ×8 at 0.6075 0.3041 0.6395; neighbours 1 H at 1.04 Å, 2 C at 1.35–1.37 Å
O ×8 at 0.7004 0.0377 0.5333; neighbours 2 H at 0.97–0.98 Å, 1 Mn at 2.17 Å
O ×8 at 0.7969 0.1781 0.7381; neighbours 2 H at 0.97 Å
Volume 376.9 Å³ per formula unit, formation energy -6.18 eV per formula unit